## Relaxed crystal structure (computed, ±5 kJ/mol per atom)

### Hf2FeRu
Space group P4/mmm (No. 123), 4 atoms in the conventional cell
Cell: a = 4.503 Å, c = 3.184 Å
Hf ×2 at 0.5000 0.0000 0.5000; neighbours 4 Fe at 2.76 Å, 4 Ru at 2.76 Å, 6 Hf at 3.18 Å
Fe ×1 at 0.5000 0.5000 0.0000; neighbours 8 Hf at 2.76 Å, 2 Fe at 3.18 Å, 4 Ru at 3.18 Å
Ru ×1 at 0.0000 0.0000 0.0000; neighbours 8 Hf at 2.76 Å, 2 Ru at 3.18 Å, 4 Fe at 3.18 Å
Volume 64.6 Å³ per formula unit, formation energy -212 kJ/mol